## Crystal structures (computed, ±3 kJ/mol per atom)

MgZn4V2O8
Space group Imm2 (No. 44), 30 atoms in the conventional cell
Cell: a = 5.915 Å, b = 6.016 Å, c = 9.013 Å
Mg ×2 at 0.0000 0.0000 0.2412; neighbours 4 O at 1.91–1.99 Å
V ×4 at 0.5000 0.7585 0.1408; neighbours 6 O at 1.98–2.11 Å
Zn ×2 at 0.5000 0.5000 0.4525; neighbours 4 O at 1.89–2.13 Å
Zn ×2 at 0.0000 0.5000 0.2974; neighbours 4 O at 1.97–2.03 Å
Zn ×4 at 0.7176 0.0000 0.4470; neighbours 5 O at 1.93–2.15 Å
O ×4 at 0.0000 0.2173 0.4083; neighbours 3 Zn at 1.97–2.15 Å, 1 Mg at 1.99 Å, 1 V at 2.11 Å
O ×4 at 0.2702 0.5000 0.1584; neighbours 2 Zn at 1.93–2.03 Å, 2 V at 2.07 Å
O ×4 at 0.2601 0.0000 0.1153; neighbours 1 Mg at 1.91 Å, 2 V at 2.04 Å, 1 Zn at 2.13 Å
O ×4 at 0.5000 0.2186 0.3597; neighbours 3 Zn at 1.89–2.00 Å, 1 V at 1.98 Å
Volume 160.4 Å³ per formula unit, formation energy −2993 kJ/mol

Li2CoMnO4
Space group P-1 (No. 2), 16 atoms in the conventional cell
Cell: a = 2.892 Å, b = 4.967 Å, c = 9.841 Å, α = 99.86 °, β = 92.58 °, γ = 103.50 °
Li ×2 at 0.4952 0.4934 0.7498; neighbours 6 O at 2.00–2.38 Å
Li ×1 at 0.0000 0.5000 0.0000; neighbours 6 O at 2.06–2.11 Å
Li ×1 at 0.0000 0.5000 0.5000; neighbours 6 O at 2.06–2.25 Å
Mn ×2 at 0.2677 0.0057 0.8717; neighbours 6 O at 1.90–2.20 Å
Co ×2 at 0.7703 0.0059 0.6225; neighbours 6 O at 1.90–1.96 Å
O ×2 at 0.1874 0.7892 0.6838; neighbours 2 Co at 1.93–1.96 Å, 1 Mn at 1.95 Å, 3 Li at 2.06–2.38 Å
O ×2 at 0.6106 0.7664 0.9421; neighbours 3 Mn at 1.91–2.20 Å, 3 Li at 2.06–2.11 Å
O ×2 at 0.0844 0.7598 0.1966; neighbours 2 Mn at 1.90–2.16 Å, 1 Co at 1.92 Å, 3 Li at 2.00–2.10 Å
O ×2 at 0.6525 0.7858 0.4407; neighbours 3 Co at 1.90–1.94 Å, 3 Li at 2.06–2.25 Å
Volume 67.5 Å³ per formula unit, formation energy −1513 kJ/mol

* * *

## Crystal structures (±1.2 kcal/mol per atom)

Li2CeGe
Space group P6_3/mmc (No. 194), 8 atoms in the conventional cell
Cell: a = 4.750 Å, c = 7.440 Å
Li ×4; neighbours 4 Li at 2.12–3.17 Å, 4 Ge at 2.66–2.94 Å, 6 Ce at 2.86–4.01 Å
Ce ×2; neighbours 12 Li at 2.86–4.01 Å, 6 Ge at 3.31 Å, 8 Ce at 3.72–4.75 Å
Ge ×2; neighbours 8 Li at 2.66–2.94 Å, 6 Ce at 3.31 Å
Volume 72.7 Å³ per formula unit, formation energy -32 kcal/mol

---

Hf4PdAg
Space group P4/mmm (No. 123), 6 atoms in the conventional cell
Cell: a = 3.226 Å, c = 11.350 Å
Hf ×2; neighbours 4 Ag at 2.98 Å, 9 Hf at 3.05–3.84 Å, 1 Pd at 3.75 Å
Hf ×2; neighbours 4 Pd at 2.86 Å, 9 Hf at 3.05–3.46 Å, 1 Ag at 3.95 Å
Ag ×1; neighbours 10 Hf at 2.98–3.95 Å, 4 Ag at 3.23 Å
Pd ×1; neighbours 10 Hf at 2.86–3.75 Å, 4 Pd at 3.23 Å
Volume 118.1 Å³ per formula unit, formation energy -45 kcal/mol